Crystal structure (calculated, machine-learned potential, ±3 kJ/mol per atom)

LiNbTe3O12
Space group P2 (No. 3), 17 atoms in the conventional cell
Cell: a = 4.825 Å, b = 8.380 Å, c = 5.174 Å, β = 91.95 °
Li ×1 at 0.0000 0.8031 0.5000; neighbours 6 O at 1.96–2.40 Å
Nb ×1 at 0.5000 0.8999 0.0000; neighbours 6 O at 1.95–2.01 Å
Te ×1 at 0.0000 0.5764 0.0000; neighbours 6 O at 1.89–1.95 Å
Te ×1 at 0.0000 0.3954 0.5000; neighbours 6 O at 1.89–1.98 Å
Te ×1 at 0.5000 0.0871 0.5000; neighbours 6 O at 1.87–1.93 Å
O ×2 at 0.7663 0.7385 0.1212; neighbours 1 Te at 1.89 Å, 1 Nb at 1.95 Å, 1 Li at 2.29 Å
O ×2 at 0.7878 0.4153 0.1793; neighbours 2 Te at 1.93–1.95 Å
O ×2 at 0.7037 0.0671 0.1996; neighbours 1 Te at 1.87 Å, 1 Nb at 1.98 Å
O ×2 at 0.2049 0.5674 0.3269; neighbours 2 Te at 1.93–1.98 Å, 1 Li at 2.40 Å
O ×2 at 0.2816 0.9254 0.3207; neighbours 1 Te at 1.93 Å, 1 Li at 1.96 Å, 1 Nb at 2.01 Å
O ×2 at 0.2511 0.2482 0.3617; neighbours 2 Te at 1.89–1.93 Å
Volume 209.1 Å³ per formula unit, formation energy -2457 kJ/mol

* * *

Crystal structures (±5 kJ/mol per atom)

FeUSe3
Space group Cmcm (No. 63), 20 atoms in the conventional cell
Cell: a = 3.936 Å, b = 12.147 Å, c = 9.090 Å
U ×4 at 0.5000 0.2571 0.7500; neighbours 8 Se at 2.88–3.11 Å
Fe ×4 at 0.0000 0.0000 0.0000; neighbours 6 Se at 2.49–2.67 Å
Se ×8 at 0.0000 0.3578 0.9444; neighbours 2 Fe at 2.67 Å, 3 U at 2.91–3.11 Å
Se ×4 at 0.0000 0.0844 0.7500; neighbours 2 Fe at 2.49 Å, 2 U at 2.88 Å
Volume 108.7 Å³ per formula unit, formation energy -522 kJ/mol

Ca2Bi2O5
Space group P-1 (No. 2), 54 atoms in the conventional cell
Cell: a = 10.065 Å, b = 10.070 Å, c = 10.461 Å, α = 107.43 °, β = 116.97 °, γ = 92.71 °
Ca ×2 at 0.4303 0.8255 0.8379; neighbours 7 O at 2.31–2.85 Å
Ca ×2 at 0.3440 0.5887 0.0223; neighbours 7 O at 2.28–3.11 Å
Ca ×2 at 0.5244 0.9392 0.3371; neighbours 6 O at 2.29–2.81 Å
Ca ×2 at 0.8949 0.1537 0.4856; neighbours 6 O at 2.25–2.69 Å
Ca ×2 at 0.7992 0.7864 0.1861; neighbours 7 O at 2.28–3.06 Å
Ca ×2 at 0.8997 0.3448 0.8535; neighbours 6 O at 2.29–2.76 Å
Bi ×2 at 0.7486 0.6657 0.8188; neighbours 4 O at 2.04–2.41 Å
Bi ×2 at 0.6883 0.5731 0.3327; neighbours 4 O at 2.03–2.43 Å
Bi ×2 at 0.5716 0.3134 0.5334; neighbours 4 O at 2.07–2.59 Å
Bi ×2 at 0.8493 0.9244 0.6495; neighbours 3 O at 2.05–2.09 Å
Bi ×2 at 0.9810 0.4307 0.3068; neighbours 4 O at 2.05–2.34 Å
Bi ×2 at 0.7920 0.0573 0.0145; neighbours 4 O at 2.05–2.75 Å
O ×2 at 0.5230 0.5715 0.7299; neighbours 2 Bi at 2.07–2.22 Å, 1 Ca at 2.85 Å
O ×2 at 0.9292 0.6330 0.3396; neighbours 2 Bi at 2.09–2.43 Å, 2 Ca at 2.33–2.54 Å
O ×2 at 0.6353 0.2704 0.7355; neighbours 1 Bi at 2.10 Å, 3 Ca at 2.29–2.41 Å
O ×2 at 0.7971 0.4578 0.6720; neighbours 3 Bi at 2.19–2.41 Å, 1 Ca at 2.37 Å
O ×2 at 0.9033 0.3373 0.0753; neighbours 2 Bi at 2.05–2.75 Å, 2 Ca at 2.33–2.47 Å
O ×2 at 0.5726 0.0901 0.9239; neighbours 1 Bi at 2.06 Å, 4 Ca at 2.36–3.11 Å
O ×2 at 0.8317 0.5895 0.9942; neighbours 1 Bi at 2.04 Å, 4 Ca at 2.36–2.76 Å
O ×2 at 0.7268 0.3839 0.2227; neighbours 2 Bi at 2.07–2.27 Å, 2 Ca at 2.31–2.44 Å
O ×2 at 0.9415 0.1372 0.7262; neighbours 1 Bi at 2.05 Å, 3 Ca at 2.29–2.40 Å
O ×2 at 0.6033 0.6212 0.1386; neighbours 1 Bi at 2.03 Å, 3 Ca at 2.28–2.52 Å
O ×2 at 0.8259 0.9046 0.4351; neighbours 1 Bi at 2.09 Å, 4 Ca at 2.40–2.81 Å
O ×2 at 0.6499 0.1709 0.4086; neighbours 1 Bi at 2.07 Å, 3 Ca at 2.25–2.34 Å
O ×2 at 0.3776 0.0754 0.4192; neighbours 2 Bi at 2.06–2.59 Å, 2 Ca at 2.33 Å
O ×2 at 0.3039 0.1579 0.0334; neighbours 2 Bi at 2.14–2.24 Å, 2 Ca at 2.31–2.36 Å
O ×2 at 0.1790 0.8977 0.7691; neighbours 1 Bi at 2.05 Å, 3 Ca at 2.29–3.06 Å
Volume 146.7 Å³ per formula unit, formation energy -1872 kJ/mol

TiNi2In
Space group P4/mmm (No. 123), 4 atoms in the conventional cell
Cell: a = 3.080 Å, c = 6.023 Å
Ti ×1 at 0.0000 0.0000 0.5000; neighbours 8 Ni at 2.54 Å, 2 In at 3.01 Å, 4 Ti at 3.08 Å
In ×1 at 0.0000 0.0000 0.0000; neighbours 8 Ni at 2.77 Å, 2 Ti at 3.01 Å, 4 In at 3.08 Å
Ni ×2 at 0.5000 0.5000 0.2832; neighbours 4 Ti at 2.54 Å, 5 Ni at 2.61–3.08 Å, 4 In at 2.77 Å
Volume 57.1 Å³ per formula unit, formation energy -148 kJ/mol

Ni2Ta11Se8
Space group Pnnm (No. 58), 42 atoms in the conventional cell
Cell: a = 11.939 Å, b = 19.415 Å, c = 3.401 Å
Ta ×4 at 0.3195 0.5491 0.5000; neighbours 2 Ni at 2.52 Å, 3 Se at 2.53–2.70 Å
Ta ×4 at 0.9512 0.2446 0.5000; neighbours 4 Se at 2.60–2.66 Å
Ta ×4 at 0.5641 0.6157 0.5000; neighbours 2 Ni at 2.55 Å, 3 Se at 2.63–2.67 Å
Ta ×4 at 0.6729 0.8565 0.5000; neighbours 4 Se at 2.59–2.78 Å
Ta ×4 at 0.6576 0.2855 0.5000; neighbours 2 Ni at 2.50 Å, 3 Se at 2.60–2.67 Å
Ta ×2 at 0.0000 0.0000 0.5000; neighbours 2 Se at 2.72 Å, 2 Ni at 2.74 Å
Ni ×4 at 0.5936 0.3711 0.0000; neighbours 7 Ta at 2.50–2.74 Å
Se ×4 at 0.7920 0.0573 0.5000; neighbours 5 Ta at 2.67–2.72 Å
Se ×4 at 0.5436 0.1713 0.5000; neighbours 4 Ta at 2.60–2.64 Å
Se ×4 at 0.8922 0.4486 0.5000; neighbours 3 Ta at 2.53–2.59 Å
Se ×4 at 0.7863 0.2154 0.0000; neighbours 6 Ta at 2.63–2.78 Å
Volume 394.2 Å³ per formula unit, formation energy -1367 kJ/mol

MgCo4NiO8
Space group C2/m (No. 12), 28 atoms in the conventional cell
Cell: a = 9.595 Å, b = 5.724 Å, c = 5.820 Å, β = 124.63 °
Mg ×2 at 0.0000 0.0000 0.0000; neighbours 6 O at 2.07–2.09 Å
Co ×2 at 0.0000 0.5000 0.0000; neighbours 6 O at 2.05–2.14 Å
Co ×2 at 0.0000 0.0000 0.5000; neighbours 6 O at 1.92–1.94 Å
Co ×4 at 0.2500 0.7500 0.5000; neighbours 6 O at 1.89 Å
Ni ×2 at 0.5000 0.0000 0.5000; neighbours 6 O at 1.89–2.02 Å
O ×4 at 0.2615 0.0000 0.2990; neighbours 1 Ni at 1.89 Å, 2 Co at 1.89 Å, 1 Mg at 2.09 Å
O ×8 at 0.0106 0.2401 0.2747; neighbours 3 Co at 1.89–2.14 Å, 1 Ni at 2.02 Å, 1 Mg at 2.07 Å
O ×4 at 0.7573 0.0000 0.2929; neighbours 4 Co at 1.90–2.05 Å
Volume 131.5 Å³ per formula unit, formation energy -1946 kJ/mol

NaLiV4O12
Space group Pm (No. 6), 18 atoms in the conventional cell
Cell: a = 5.572 Å, b = 7.167 Å, c = 5.574 Å, β = 101.67 °
Na ×1 at 0.0159 0.0000 0.9923; neighbours 9 O at 2.40–2.88 Å
Li ×1 at 0.5497 0.5000 0.3922; neighbours 4 O at 2.00–2.10 Å
V ×2 at 0.5484 0.2550 0.9584; neighbours 5 O at 1.61–1.97 Å
V ×2 at 0.0491 0.2682 0.4917; neighbours 6 O at 1.61–2.67 Å
O ×2 at 0.1994 0.2445 0.7969; neighbours 2 V at 1.75–1.97 Å, 1 Na at 2.40 Å
O ×2 at 0.7797 0.2141 0.2115; neighbours 2 V at 1.73–1.97 Å, 1 Na at 2.50 Å
O ×2 at 0.2708 0.2993 0.3507; neighbours 1 V at 1.61 Å, 1 Li at 2.10 Å
O ×2 at 0.6792 0.2385 0.7275; neighbours 2 V at 1.61–2.67 Å, 1 Na at 2.74 Å
O ×1 at 0.5075 0.5000 0.0182; neighbours 2 V at 1.81 Å, 1 Li at 2.05 Å
O ×1 at 0.4516 0.0000 0.0242; neighbours 2 V at 1.96 Å, 1 Na at 2.40 Å
O ×1 at 0.9143 0.5000 0.4934; neighbours 2 V at 1.82 Å, 1 Li at 2.00 Å
O ×1 at 0.0082 0.0000 0.5072; neighbours 2 V at 1.94 Å, 2 Na at 2.70–2.88 Å
Volume 218.0 Å³ per formula unit, formation energy -3592 kJ/mol